Crystal structures (calculated, machine-learned potential, ±0.03 eV per atom)

### MgTiSnP3O12
Space group R3c (No. 161), 108 atoms in the conventional cell
Cell: a = 8.629 Å, c = 20.657 Å
Mg ×6 at 0.0000 0.0000 0.0036; neighbours 6 O at 2.12–2.20 Å
Ti ×6 at 0.0000 0.0000 0.1431; neighbours 6 O at 1.97–2.08 Å
Sn ×6 at 0.0000 0.0000 0.3560; neighbours 6 O at 1.98–2.06 Å
P ×18 at 0.6317 0.6680 0.4155; neighbours 4 O at 1.50–1.56 Å
O ×18 at 0.7978 0.9991 0.3109; neighbours 1 P at 1.52 Å, 1 Sn at 1.98 Å
O ×18 at 0.6525 0.5027 0.4083; neighbours 1 P at 1.53 Å, 1 Ti at 2.08 Å, 1 Mg at 2.12 Å
O ×18 at 0.8215 0.8346 0.4250; neighbours 1 P at 1.56 Å, 1 Sn at 2.06 Å, 1 Mg at 2.20 Å
O ×18 at 0.6521 0.1274 0.5227; neighbours 1 P at 1.50 Å, 1 Ti at 1.97 Å
Volume 222.0 Å³ per formula unit, formation energy −47.70 eV per formula unit

---

### Sr7Mg8P12O45
Space group C2/m (No. 12), 288 atoms in the conventional cell
Cell: a = 11.698 Å, b = 42.691 Å, c = 7.182 Å, β = 91.09 °
Sr ×8 at 0.2935 0.2208 0.2303; neighbours 10 O at 2.53–3.27 Å
Sr ×8 at 0.7902 0.3891 0.2358; neighbours 10 O at 2.55–2.98 Å
Sr ×8 at 0.2942 0.5548 0.2405; neighbours 10 O at 2.52–3.15 Å
Sr ×4 at 0.0000 0.6664 0.5000; neighbours 10 O at 2.42–3.20 Å
Mg ×4 at 0.0000 0.5574 0.5000; neighbours 6 O at 2.00–2.37 Å
Mg ×4 at 0.0000 0.2276 0.5000; neighbours 6 O at 1.96–2.25 Å
Mg ×4 at 0.5000 0.3929 0.5000; neighbours 6 O at 1.95–2.24 Å
Mg ×4 at 0.0000 0.5526 0.0000; neighbours 4 O at 1.93–1.97 Å
Mg ×4 at 0.0000 0.2183 0.0000; neighbours 4 O at 1.92–1.97 Å
Mg ×4 at 0.5000 0.3874 0.0000; neighbours 4 O at 1.93–1.97 Å
Mg ×2 at 0.5000 0.5000 0.5000; neighbours 6 O at 2.14–2.24 Å
Mg ×4 at 0.0000 0.6657 0.0000; neighbours 6 O at 2.08 Å
Mg ×2 at 0.5000 0.5000 0.0000; neighbours 6 O at 2.08–2.23 Å
P ×8 at 0.8143 0.1671 0.4892; neighbours 4 O at 1.50–1.59 Å
P ×4 at 0.8004 0.5000 0.4750; neighbours 4 O at 1.51–1.58 Å
P ×8 at 0.2962 0.6657 0.0549; neighbours 4 O at 1.51–1.58 Å
P ×4 at 0.7953 0.5000 0.0399; neighbours 4 O at 1.51–1.57 Å
P ×8 at 0.5726 0.2298 0.2442; neighbours 4 O at 1.51–1.58 Å
P ×8 at 0.0703 0.3979 0.2454; neighbours 4 O at 1.51–1.58 Å
P ×8 at 0.5728 0.5628 0.2533; neighbours 4 O at 1.51–1.58 Å
O ×8 at 0.5062 0.1992 0.2104; neighbours 1 P at 1.54 Å, 1 Mg at 2.08 Å, 2 Sr at 2.51–2.66 Å
O ×8 at 0.0031 0.3674 0.2134; neighbours 1 P at 1.53 Å, 1 Mg at 2.08 Å, 2 Sr at 2.52–2.67 Å
O ×8 at 0.5101 0.5310 0.2495; neighbours 1 P at 1.54 Å, 2 Mg at 2.23 Å, 1 Sr at 2.72 Å
O ×8 at 0.2815 0.6661 0.2728; neighbours 2 P at 1.58–1.59 Å
O ×4 at 0.7824 0.5000 0.2567; neighbours 2 P at 1.57 Å
O ×8 at 0.1252 0.1976 0.4705; neighbours 1 P at 1.51 Å, 1 Mg at 1.96 Å, 1 Sr at 2.82 Å
O ×8 at 0.6213 0.3624 0.4630; neighbours 1 P at 1.50 Å, 1 Mg at 1.95 Å, 1 Sr at 2.83 Å
O ×8 at 0.1360 0.5296 0.4712; neighbours 1 P at 1.51 Å, 1 Mg at 2.00 Å, 1 Sr at 2.73 Å
O ×8 at 0.1396 0.1946 0.0043; neighbours 1 P at 1.51 Å, 1 Mg at 1.92 Å, 1 Sr at 2.65 Å
O ×8 at 0.6403 0.3637 0.9999; neighbours 1 P at 1.51 Å, 1 Mg at 1.93 Å, 1 Sr at 2.65 Å
O ×8 at 0.1408 0.5291 0.0165; neighbours 1 P at 1.51 Å, 1 Mg at 1.93 Å, 1 Sr at 2.63 Å
O ×8 at 0.9800 0.5745 0.2388; neighbours 1 P at 1.58 Å, 2 Mg at 1.97–2.02 Å, 1 Sr at 2.71 Å
O ×8 at 0.9821 0.2428 0.2298; neighbours 1 P at 1.58 Å, 2 Mg at 1.97–2.05 Å, 1 Sr at 2.70 Å
O ×8 at 0.4792 0.4106 0.2342; neighbours 1 P at 1.58 Å, 2 Mg at 1.97–2.06 Å, 1 Sr at 2.62 Å
O ×8 at 0.7011 0.1667 0.5883; neighbours 1 P at 1.52 Å, 3 Sr at 2.42–2.70 Å
O ×4 at 0.6804 0.5000 0.5538; neighbours 1 P at 1.52 Å, 1 Mg at 2.14 Å, 2 Sr at 2.78 Å
O ×8 at 0.1765 0.6656 0.9728; neighbours 1 P at 1.51 Å, 1 Mg at 2.08 Å, 2 Sr at 2.80 Å
O ×4 at 0.6749 0.5000 0.9571; neighbours 1 P at 1.52 Å, 1 Mg at 2.08 Å, 2 Sr at 2.76 Å
O ×8 at 0.6190 0.2321 0.4437; neighbours 1 P at 1.53 Å, 1 Mg at 2.25 Å, 3 Sr at 2.58–3.27 Å
O ×8 at 0.1231 0.3998 0.4403; neighbours 1 P at 1.52 Å, 1 Mg at 2.37 Å, 3 Sr at 2.56–3.20 Å
O ×8 at 0.6297 0.5698 0.4410; neighbours 1 P at 1.52 Å, 1 Mg at 2.24 Å, 2 Sr at 2.52–2.98 Å
O ×8 at 0.6619 0.2362 0.1006; neighbours 1 P at 1.51 Å, 2 Sr at 2.53–2.56 Å
O ×8 at 0.1544 0.4048 0.0937; neighbours 1 P at 1.51 Å, 2 Sr at 2.55–2.59 Å
O ×8 at 0.6530 0.5674 0.0933; neighbours 1 P at 1.51 Å, 2 Sr at 2.54–2.65 Å
Volume 896.5 Å³ per formula unit, formation energy −222.28 eV per formula unit

---

### MgTb4P4O16
Space group P1 (No. 1), 25 atoms in the conventional cell
Cell: a = 6.294 Å, b = 6.659 Å, c = 7.766 Å, α = 87.92 °, β = 85.98 °, γ = 86.94 °
Tb ×1 at 0.4450 0.6444 0.6872
Tb ×1 at 0.8550 0.8674 0.3366
Tb ×1 at 0.6113 0.3861 0.1069
Tb ×1 at 0.1363 0.1400 0.6854
Mg ×1 at 0.1849 0.6283 0.0190
P ×1 at 0.9203 0.6428 0.7582
P ×1 at 0.3714 0.8648 0.3006
P ×1 at 0.0590 0.3450 0.2615
P ×1 at 0.6300 0.1367 0.7155
O ×1 at 0.0878 0.4665 0.7724
O ×1 at 0.5264 0.0337 0.2687
O ×1 at 0.9350 0.5478 0.2096
O ×1 at 0.4693 0.9724 0.7582
O ×1 at 0.0547 0.8178 0.8081
O ×1 at 0.5178 0.6697 0.3046
O ×1 at 0.9037 0.1860 0.2224
O ×1 at 0.4860 0.3110 0.6468
O ×1 at 0.7319 0.6148 0.8893
O ×1 at 0.2396 0.8790 0.4783
O ×1 at 0.2544 0.3435 0.1323
O ×1 at 0.8052 0.0716 0.5776
O ×1 at 0.8227 0.6663 0.5833
O ×1 at 0.1989 0.8595 0.1715
O ×1 at 0.1221 0.3334 0.4440
O ×1 at 0.7460 0.1916 0.8719
Volume 324.0 Å³ per formula unit, formation energy -76.71 eV per formula unit

### MgTi2P2O8
Space group C2/c (No. 15), 104 atoms in the conventional cell
Cell: a = 15.659 Å, b = 4.793 Å, c = 17.564 Å, β = 116.41 °
Mg ×8 at 0.6714 0.8375 0.6707
Ti ×8 at 0.9246 0.3184 0.5409
Ti ×4 at 0.2500 0.2500 0.5000
Ti ×4 at 0.0000 0.6791 0.2500
P ×8 at 0.7731 0.2929 0.6292
P ×8 at 0.9780 0.7897 0.8738
O ×8 at 0.2665 0.4084 0.3881
O ×8 at 0.5649 0.1190 0.5764
O ×8 at 0.0866 0.7834 0.9323
O ×8 at 0.2843 0.8868 0.4495
O ×8 at 0.9393 0.6447 0.7887
O ×8 at 0.9498 0.8985 0.3605
O ×8 at 0.1245 0.7177 0.3597
O ×8 at 0.2655 0.3271 0.2071
Volume 147.6 Å³ per formula unit, formation energy -34.48 eV per formula unit